Crystal structures (calculated, from a machine-learned potential, ±4 kJ/mol per atom)

Ho2Hf2O5
Space group P4/mmm (No. 123), 9 atoms in the conventional cell
Cell: a = 4.090 Å, c = 7.513 Å
Ho ×1 at 0.0000 0.0000 0.0000
Ho ×1 at 0.0000 0.0000 0.5000
Hf ×2 at 0.5000 0.5000 0.2203
O ×4 at 0.5000 0.0000 0.2250
O ×1 at 0.5000 0.5000 0.5000
Volume 125.7 Å³ per formula unit, formation energy -2622 kJ/mol

U2Te2N
Space group P4/mmm (No. 123), 5 atoms in the conventional cell
Cell: a = 3.155 Å, c = 14.234 Å
U ×2 at 0.0000 0.0000 0.1397
Te ×2 at 0.0000 0.0000 0.6412
N ×1 at 0.0000 0.0000 0.0000
Volume 141.7 Å³ per formula unit, formation energy 108 kJ/mol

LiZn4Sn4O8
Space group C2/m (No. 12), 34 atoms in the conventional cell
Cell: a = 17.957 Å, b = 3.310 Å, c = 10.224 Å, β = 122.21 °
Li ×2 at 0.5000 0.0000 0.5000
Zn ×4 at 0.3901 0.0000 0.9665
Zn ×4 at 0.3563 0.5000 0.2096
Sn ×4 at 0.4504 0.5000 0.7220
Sn ×4 at 0.2237 0.5000 0.6397
O ×4 at 0.0619 0.5000 0.1672
O ×4 at 0.1144 0.5000 0.6655
O ×4 at 0.5891 0.5000 0.9114
O ×4 at 0.2611 0.0000 0.8042
Volume 257.1 Å³ per formula unit, formation energy -2455 kJ/mol

---

Crystal structure (±3 kJ/mol per atom)

### Ba3Br2O2
Space group Pnma (No. 62), 28 atoms in the conventional cell
Cell: a = 12.785 Å, b = 6.214 Å, c = 10.665 Å
Ba ×4; neighbours 2 O at 2.41 Å, 5 Br at 3.32–3.73 Å
Ba ×4; neighbours 4 O at 2.54–2.58 Å, 3 Br at 3.63–3.67 Å
Ba ×4; neighbours 2 O at 2.36 Å, 6 Br at 3.42–4.22 Å
Br ×4; neighbours 7 Ba at 3.42–4.22 Å
Br ×4; neighbours 7 Ba at 3.32–3.83 Å
O ×8; neighbours 4 Ba at 2.36–2.58 Å
Volume 211.8 Å³ per formula unit, formation energy -1839 kJ/mol